Crystal structures of Li5Ni3V2O10 (calculated, ±7 meV/atom)

a) P-1, 171.2 Å³ per formula unit, energy above the lowest 0 meV/atom; a = 5.009 Å, b = 7.612 Å, c = 10.047 Å, α = 71.1 °, β = 79.6 °, γ = 71.5 °
   Li: 6 O at 1.99–2.27 Å
   V: 6 O at 1.78–2.05 Å, 1 V at 2.81 Å
   Ni: 6 O at 2.01–2.15 Å
   O: 1 to 2 V at 1.78–2.05 Å, 0 to 3 Ni at 2.01–2.15 Å, 2 to 4 Li at 1.99–2.27 Å

b) P1, 171.3 Å³ per formula unit, energy above the lowest 0 meV/atom; a = 5.009 Å, b = 5.023 Å, c = 7.615 Å, α = 71.1 °, β = 71.5 °, γ = 79.6 °
   Li: 6 O at 1.98–2.24 Å
   V: 6 O at 1.78–2.06 Å, 1 V at 2.82 Å
   Ni: 6 O at 2.02–2.16 Å
   O: 1 to 2 V at 1.78–2.06 Å, 0 to 3 Ni at 2.02–2.16 Å, 2 to 4 Li at 1.98–2.24 Å


Crystal structures of Li5NiCr3O8 (±3 kcal/mol)

1) P4_332, 143.5 Å³ per formula unit, relative energy 0.0 kcal/mol
   Li: 3 to 6 O at 1.82–2.26 Å
   Cr: 6 O at 1.99–2.03 Å
   Ni: 6 O at 2.09 Å
   O: 3 Li at 1.82–2.26 Å, 2 to 3 Cr at 1.99–2.03 Å, 0 to 1 Ni at 2.09 Å
2) P6_3mc, 141.4 Å³ per formula unit, relative energy 2.1 kcal/mol
   Li: 4 to 6 O at 1.81–2.36 Å
   Cr: 6 O at 1.99–2.01 Å
   Ni: 6 O at 2.10 Å
   O: 3 to 4 Li at 1.81–2.36 Å, 2 to 3 Cr at 1.99–2.01 Å, 0 to 1 Ni at 2.10 Å


Crystal structures of Li5TaO5 (±7 kJ/mol)

a) C2/m, 105.5 Å³ per formula unit, relative energy 0.0 kJ/mol; a = 9.683 Å, b = 3.984 Å, c = 5.776 Å, β = 108.7 °
   Li (0.785, 0.500, 0.154): 5 O at 1.92–2.38 Å
   Li (0.808, 0.500, 0.639): 5 O at 1.98–2.25 Å
   Li (0.000, 0.000, 0.000): 4 O at 1.96–2.11 Å
   Ta (0.000, 0.000, 0.500): 6 O at 1.97–1.99 Å
   O (0.646, 0.500, 0.326): 5 Li at 1.92–2.04 Å, 1 Ta at 1.98 Å
   O (0.657, 0.500, 0.817): 5 Li at 1.94–2.11 Å, 1 Ta at 1.97 Å
   O (0.500, 0.000, 0.500): 2 Ta at 1.99 Å, 4 Li at 2.25–2.38 Å

b) C2/c, 112.4 Å³ per formula unit, relative energy 45.9 kJ/mol; a = 5.652 Å, b = 9.180 Å, c = 8.949 Å, β = 104.4 °
   Li (0.343, 0.886, 0.959): 5 O at 1.93–2.33 Å
   Li (0.624, 0.325, 0.560): 4 O at 1.89–2.07 Å
   Li (0.500, 0.170, 0.750): 5 O at 1.98–2.06 Å
   Ta (0.500, 0.588, 0.750): 5 O at 1.86–2.00 Å
   O (0.313, 0.112, 0.912): 5 Li at 1.98–2.12 Å, 1 Ta at 2.00 Å
   O (0.341, 0.669, 0.894): 4 Li at 1.89–2.07 Å, 1 Ta at 1.90 Å
   O (0.500, 0.385, 0.750): 1 Ta at 1.86 Å, 5 Li at 1.98–2.33 Å


Crystal structures of Li5Ti12O24 (±7 meV/atom)

1) P3m1, 438.3 Å³ per formula unit, relative energy 3 meV/atom; a = 5.912 Å, c = 43.442 Å
   Li: 4 O at 1.96–2.03 Å
   Ti: 6 O at 1.94–2.02 Å
   O: 3 Ti at 1.94–2.02 Å, 0 to 1 Li at 1.96–2.03 Å

2) P1, 424.5 Å³ per formula unit, relative energy 0 meV/atom; a = 4.993 Å, b = 8.840 Å, c = 9.619 Å, α = 90.0 °, β = 89.6 °, γ = 89.9 °
   Li: 4 O at 1.82–2.11 Å
   Ti: 6 O at 1.84–2.11 Å, 0 to 2 Ti at 2.85–2.90 Å
   O: 3 Ti at 1.84–2.11 Å, 0 to 2 Li at 1.82–2.11 Å


Crystal structures of Li5TiV3O8 (±3 kcal/mol)

A) Cm, 153.6 Å³ per formula unit, relative energy 0.2 kcal/mol; a = 12.252 Å, b = 4.071 Å, c = 6.484 Å, β = 108.2 °
   Li: 4 to 5 O at 1.89–2.10 Å
   Ti: 6 O at 1.92–2.10 Å
   V: 6 O at 1.98–2.13 Å
   O: 2 to 4 Li at 1.89–2.10 Å, 1 to 3 V at 1.98–2.13 Å, 0 to 2 Ti at 1.92–2.10 Å
B) P2_1, 144.5 Å³ per formula unit, relative energy 0.0 kcal/mol; a = 8.328 Å, b = 8.327 Å, c = 8.336 Å, β = 90.4 °
   Li: 4 to 6 O at 1.80–2.43 Å
   Ti: 6 O at 1.97–2.05 Å, 0 to 3 V at 2.82–2.84 Å
   V: 6 O at 2.02–2.14 Å, 0 to 2 V at 2.69–2.74 Å, 0 to 1 Ti at 2.82–2.84 Å
   O: 3 to 4 Li at 1.80–2.43 Å, 2 to 3 V at 2.02–2.14 Å, 0 to 1 Ti at 1.97–2.05 Å


Crystal structures of Li5V3P8O29 (±30 kJ/mol)

a) P1, 555.4 Å³ per formula unit, energy above the lowest 36.0 kJ/mol
   Li: 3 to 5 O at 1.79–2.45 Å
   V: 6 O at 1.74–2.04 Å
   P: 4 O at 1.46–1.63 Å
   O: 1 to 2 P at 1.46–1.63 Å, 0 to 2 Li at 1.79–2.45 Å, 0 to 1 V at 1.74–2.04 Å
b) P1, 561.4 Å³ per formula unit, energy above the lowest 0.0 kJ/mol
   Li: 3 to 5 O at 1.83–2.44 Å
   V: 6 O at 1.74–2.02 Å
   P: 4 O at 1.47–1.61 Å
   O: 1 to 2 P at 1.47–1.61 Å, 0 to 3 Li at 1.83–2.44 Å, 0 to 1 V at 1.74–2.02 Å
c) Cc, 565.6 Å³ per formula unit, energy above the lowest 32.3 kJ/mol
   Li: 3 to 4 O at 1.84–2.45 Å
   V: 6 O at 1.72–2.02 Å
   P: 4 O at 1.46–1.66 Å
   O: 1 to 2 P at 1.46–1.66 Å, 0 to 2 Li at 1.84–2.45 Å, 0 to 1 V at 1.72–2.02 Å
d) P1, 547.6 Å³ per formula unit, energy above the lowest 29.4 kJ/mol
   Li: 3 to 5 O at 1.83–2.40 Å
   V: 6 O at 1.73–2.04 Å
   P: 4 O at 1.46–1.64 Å
   O: 1 to 2 P at 1.46–1.64 Å, 0 to 2 Li at 1.83–2.40 Å, 0 to 1 V at 1.73–2.04 Å